Crystal structures (calculated, machine-learned potential, ±0.03 eV/atom)

K9Fe2S7
Space group P2_13 (No. 198), 72 atoms in the conventional cell
Cell: a = 12.557 Å
K ×12 at 0.2079 0.3235 0.0417; neighbours 6 S at 3.25–3.80 Å
K ×4 at 0.7602 0.2602 0.2398; neighbours 6 S at 3.16–3.36 Å
K ×4 at 0.5589 0.5589 0.5589; neighbours 6 S at 3.16–3.39 Å
K ×12 at 0.3332 0.5014 0.7991; neighbours 5 S at 3.04–3.23 Å
K ×4 at 0.0842 0.4158 0.5842; neighbours 6 S at 3.13–4.00 Å
Fe ×4 at 0.6006 0.8994 0.1006; neighbours 4 S at 2.30–2.36 Å
Fe ×4 at 0.9290 0.5710 0.4290; neighbours 3 S at 2.24 Å
S ×4 at 0.7089 0.7911 0.2089; neighbours 1 Fe at 2.36 Å, 6 K at 3.04–3.33 Å
S ×12 at 0.9243 0.4382 0.3099; neighbours 1 Fe at 2.24 Å, 8 K at 3.14–4.00 Å
S ×12 at 0.0880 0.4307 0.8328; neighbours 1 Fe at 2.30 Å, 7 K at 3.10–3.39 Å
Volume 495.0 Å³ per formula unit, formation energy -1.202 eV/atom

---

K3FeS3
Space group P2_1/c (No. 14), 28 atoms in the conventional cell
Cell: a = 7.682 Å, b = 12.360 Å, c = 9.972 Å, β = 127.56 °
K ×4 at 0.8509 0.9197 0.1075; neighbours 6 S at 3.08–3.69 Å
K ×4 at 0.8860 0.6314 0.0230; neighbours 6 S at 3.07–3.95 Å
K ×4 at 0.3700 0.8127 0.0774; neighbours 7 S at 3.13–3.73 Å
Fe ×4 at 0.5616 0.5574 0.1557; neighbours 4 S at 2.24–2.31 Å
S ×4 at 0.6503 0.1126 0.6235; neighbours 2 Fe at 2.29–2.31 Å, 5 K at 3.08–3.95 Å
S ×4 at 0.6276 0.0484 0.2405; neighbours 1 Fe at 2.24 Å, 7 K at 3.14–3.73 Å
S ×4 at 0.8529 0.6699 0.3111; neighbours 1 Fe at 2.26 Å, 7 K at 3.07–3.69 Å
Volume 187.6 Å³ per formula unit, formation energy -1.154 eV/atom